## Relaxed crystal structures (calculated, machine-learned potential, ±0.05 eV per atom)

### Mg5Si9
Space group P1 (No. 1), 28 atoms in the conventional cell
Cell: a = 5.668 Å, b = 7.432 Å, c = 13.437 Å, α = 87.50 °, β = 78.56 °, γ = 68.03 °
Mg ×1 at 0.8896 0.8239 0.6819
Mg ×1 at 0.9834 0.3728 0.4015
Mg ×1 at 0.5107 0.6205 0.5697
Mg ×1 at 0.5574 0.2399 0.3990
Mg ×1 at 0.3562 0.0799 0.5906
Mg ×1 at 0.9700 0.7615 0.4335
Mg ×1 at 0.8770 0.4450 0.1697
Mg ×1 at 0.8112 0.4546 0.9477
Mg ×1 at 0.3201 0.9865 0.0622
Mg ×1 at 0.3351 0.3994 0.7544
Si ×1 at 0.7796 0.1314 0.0637
Si ×1 at 0.0791 0.7145 0.8896
Si ×1 at 0.5508 0.6600 0.3548
Si ×1 at 0.8422 0.3237 0.6610
Si ×1 at 0.7807 0.8737 0.2655
Si ×1 at 0.0424 0.1700 0.7960
Si ×1 at 0.4624 0.1671 0.2134
Si ×1 at 0.6217 0.8339 0.8780
Si ×1 at 0.3043 0.5107 0.2684
Si ×1 at 0.1132 0.4858 0.5702
Si ×1 at 0.6627 0.1380 0.9004
Si ×1 at 0.9516 0.7913 0.0800
Si ×1 at 0.0702 0.0813 0.2629
Si ×1 at 0.3428 0.8398 0.7604
Si ×1 at 0.2886 0.4137 0.9761
Si ×1 at 0.3858 0.5975 0.0965
Si ×1 at 0.8470 0.0988 0.5395
Si ×1 at 0.2644 0.9850 0.4131
Volume 257.1 Å³ per formula unit, formation energy 2.30 eV per formula unit

### Mg5Si6
Space group Cm (No. 8), 44 atoms in the conventional cell
Cell: a = 30.560 Å, b = 3.978 Å, c = 6.828 Å, β = 101.87 °
Mg ×2 at 0.2233 0.5000 0.8672
Mg ×2 at 0.4890 0.5000 0.0090
Mg ×2 at 0.4142 0.0000 0.1207
Mg ×2 at 0.0644 0.5000 0.8979
Mg ×2 at 0.1534 0.0000 0.9953
Mg ×2 at 0.3228 0.5000 0.0380
Mg ×2 at 0.4516 0.0000 0.6604
Mg ×2 at 0.0268 0.5000 0.3592
Mg ×2 at 0.1983 0.0000 0.4886
Mg ×2 at 0.2816 0.5000 0.4911
Si ×2 at 0.2749 0.0000 0.7877
Si ×2 at 0.2032 0.5000 0.2207
Si ×2 at 0.0172 0.0000 0.6626
Si ×2 at 0.4628 0.5000 0.3594
Si ×2 at 0.3429 0.0000 0.3508
Si ×2 at 0.1369 0.5000 0.6522
Si ×2 at 0.0804 0.0000 0.2087
Si ×2 at 0.3958 0.5000 0.8100
Si ×2 at 0.3470 0.0000 0.7120
Si ×2 at 0.1305 0.5000 0.2886
Si ×2 at 0.0896 0.0000 0.5841
Si ×2 at 0.3904 0.5000 0.4359
Volume 203.1 Å³ per formula unit, formation energy 0.81 eV per formula unit